# Relaxed crystal structures (computed, ±1.2 kcal/mol per atom)

### YbNiGa4
Space group Cmcm (No. 63), 24 atoms in the conventional cell
Cell: a = 4.047 Å, b = 15.221 Å, c = 6.498 Å
Yb ×4 at 0.0000 0.8799 0.7500
Ga ×8 at 0.5000 0.8142 0.4500
Ga ×4 at 0.0000 0.5000 0.0000
Ga ×4 at 0.0000 0.9291 0.2500
Ni ×4 at 0.0000 0.7761 0.2500
Volume 100.1 Å³ per formula unit, formation energy -73 kcal/mol

### Yb2Ni2Ga
Space group Immm (No. 71), 10 atoms in the conventional cell
Cell: a = 4.098 Å, b = 5.288 Å, c = 8.357 Å
Yb ×4 at 0.5000 0.0000 0.3004
Ga ×2 at 0.0000 0.0000 0.0000
Ni ×4 at 0.0000 0.2373 0.5000
Volume 90.5 Å³ per formula unit, formation energy -49 kcal/mol

### Ni8Zn36Ga5
Space group P-43m (No. 215), 49 atoms in the conventional cell
Cell: a = 8.798 Å
Zn ×6 at 0.8104 0.5000 0.5000
Zn ×6 at 0.3605 0.0000 0.0000
Zn ×12 at 0.7942 0.7942 0.5548
Zn ×12 at 0.3220 0.3220 0.0380
Ga ×1 at 0.5000 0.5000 0.5000
Ga ×4 at 0.1168 0.1168 0.1168
Ni ×4 at 0.8364 0.8364 0.8364
Ni ×4 at 0.3234 0.3234 0.3234
Volume 681.0 Å³ per formula unit, formation energy -194 kcal/mol

### Ni3ZnGa3
Space group Ia-3d (No. 230), 112 atoms in the conventional cell
Cell: a = 11.359 Å
Zn ×16 at 0.0000 0.5000 0.5000
Ga ×48 at 0.2613 0.5000 0.2500
Ni ×48 at 0.3831 0.3750 0.6331
Volume 91.6 Å³ per formula unit, formation energy -71 kcal/mol

### Ni2ZnGa
Space group Imm2 (No. 44), 8 atoms in the conventional cell
Cell: a = 2.712 Å, b = 7.756 Å, c = 4.660 Å
Zn ×2 at 0.0000 0.5000 0.1692
Ga ×2 at 0.0000 0.0000 0.1660
Ni ×4 at 0.5000 0.7527 0.3322
Volume 49.0 Å³ per formula unit, formation energy -24 kcal/mol

### Ni2ZnGa
Space group Fm-3m (No. 225), 16 atoms in the conventional cell
Cell: a = 5.753 Å
Zn ×4 at 0.0000 0.5000 0.0000
Ga ×4 at 0.0000 0.0000 0.0000
Ni ×8 at 0.2500 0.2500 0.7500
Volume 47.6 Å³ per formula unit, formation energy -37 kcal/mol

### ZrNi2Ga
Space group Fm-3m (No. 225), 16 atoms in the conventional cell
Cell: a = 6.069 Å
Zr ×4 at 0.0000 0.0000 0.0000
Ga ×4 at 0.0000 0.0000 0.5000
Ni ×8 at 0.2500 0.7500 0.2500
Volume 55.9 Å³ per formula unit, formation energy -56 kcal/mol

### ZrNiGa2
Space group I4mm (No. 107), 80 atoms in the conventional cell
Cell: a = 12.288 Å, c = 8.075 Å
Zr ×8 at 0.7862 0.5000 0.3725
Zr ×8 at 0.2966 0.2966 0.8618
Zr ×2 at 0.0000 0.0000 0.9336
Zr ×2 at 0.5000 0.5000 0.9904
Ga ×16 at 0.8520 0.3586 0.1148
Ga ×8 at 0.6592 0.5000 0.7052
Ga ×8 at 0.8823 0.5000 0.8537
Ga ×8 at 0.3667 0.3667 0.2106
Ni ×8 at 0.7166 0.5000 0.0159
Ni ×8 at 0.3381 0.3381 0.5270
Ni ×4 at 0.0000 0.5000 0.6038
Volume 61.0 Å³ per formula unit, formation energy -61 kcal/mol